Crystal structures (calculated, ±1.2 kcal/mol per atom)

LaFe4P12
Space group Im-3 (No. 204), 34 atoms in the conventional cell
Cell: a = 7.804 Å
La ×2 at 0.5000 0.5000 0.5000; neighbours 12 P at 3.00 Å, 8 Fe at 3.38 Å
Fe ×8 at 0.7500 0.7500 0.2500; neighbours 6 P at 2.25 Å, 2 La at 3.38 Å
P ×24 at 0.8499 0.0000 0.6460; neighbours 2 Fe at 2.25 Å, 2 P at 2.28–2.34 Å, 1 La at 3.00 Å
Volume 237.7 Å³ per formula unit, formation energy −240 kcal/mol

BiSeO6
Space group P1 (No. 1), 32 atoms in the conventional cell
Cell: a = 6.599 Å, b = 6.906 Å, c = 11.456 Å, α = 90.02 °, β = 90.03 °, γ = 112.63 °
Bi ×1 at 0.1943 0.9764 0.3594; neighbours 6 O at 2.07–2.60 Å
Bi ×1 at 0.6945 0.4766 0.1389; neighbours 6 O at 2.07–2.64 Å
Bi ×1 at 0.8034 0.0225 0.6381; neighbours 6 O at 2.07–2.63 Å
Bi ×1 at 0.3035 0.5227 0.8604; neighbours 6 O at 2.07–2.59 Å
Se ×1 at 0.6274 0.8851 0.3495; neighbours 4 O at 1.63–1.67 Å
Se ×1 at 0.1317 0.3881 0.1509; neighbours 4 O at 1.63–1.67 Å
Se ×1 at 0.3681 0.1125 0.6502; neighbours 4 O at 1.63–1.67 Å
Se ×1 at 0.8718 0.6153 0.8503; neighbours 4 O at 1.63–1.67 Å
O ×1 at 0.8514 0.0329 0.4244; neighbours 1 Se at 1.67 Å, 2 Bi at 2.47–2.55 Å
O ×1 at 0.3550 0.5346 0.0752; neighbours 1 Se at 1.67 Å, 2 Bi at 2.48–2.53 Å
O ×1 at 0.1448 0.9675 0.5739; neighbours 1 Se at 1.67 Å, 2 Bi at 2.48–2.53 Å
O ×1 at 0.6482 0.4693 0.9258; neighbours 1 Se at 1.67 Å, 2 Bi at 2.46–2.55 Å
O ×1 at 0.4193 0.8055 0.4405; neighbours 1 Se at 1.64 Å, 1 Bi at 2.41 Å
O ×1 at 0.9225 0.3075 0.0604; neighbours 1 Se at 1.64 Å, 1 Bi at 2.41 Å
O ×1 at 0.5778 0.1951 0.5603; neighbours 1 Se at 1.64 Å, 1 Bi at 2.41 Å
O ×1 at 0.0808 0.6973 0.9408; neighbours 1 Se at 1.64 Å, 1 Bi at 2.41 Å
O ×1 at 0.5558 0.0187 0.2518; neighbours 1 Se at 1.63 Å, 1 Bi at 2.60 Å
O ×1 at 0.0620 0.5218 0.2489; neighbours 1 Se at 1.63 Å, 1 Bi at 2.64 Å
O ×1 at 0.4374 0.9760 0.7468; neighbours 1 Se at 1.63 Å, 1 Bi at 2.63 Å
O ×1 at 0.9426 0.4787 0.7540; neighbours 1 Se at 1.63 Å, 1 Bi at 2.59 Å
O ×1 at 0.6884 0.6950 0.2972; neighbours 1 Se at 1.63 Å, 1 Bi at 2.37 Å
O ×1 at 0.1933 0.1975 0.2023; neighbours 1 Se at 1.63 Å, 1 Bi at 2.36 Å
O ×1 at 0.3065 0.3016 0.7036; neighbours 1 Se at 1.63 Å, 1 Bi at 2.36 Å
O ×1 at 0.8104 0.8036 0.7960; neighbours 1 Se at 1.63 Å, 1 Bi at 2.37 Å
O ×1 at 0.3895 0.2839 0.4002; neighbours 1 Bi at 2.07 Å
O ×1 at 0.8910 0.7851 0.1012; neighbours 1 Bi at 2.07 Å
O ×1 at 0.6093 0.7142 0.5982; neighbours 1 Bi at 2.07 Å
O ×1 at 0.1110 0.2152 0.9026; neighbours 1 Bi at 2.07 Å
O ×1 at 0.0581 0.4558 0.5170; neighbours 1 O at 1.21 Å
O ×1 at 0.5630 0.9570 0.9822; neighbours 1 O at 1.21 Å
O ×1 at 0.9413 0.5428 0.4842; neighbours 1 O at 1.21 Å
O ×1 at 0.4463 0.0444 0.0146; neighbours 1 O at 1.21 Å
Volume 120.5 Å³ per formula unit, formation energy −99 kcal/mol

PrSb2O6
Space group P1 (No. 1), 18 atoms in the conventional cell
Cell: a = 5.459 Å, b = 5.785 Å, c = 7.928 Å, α = 90.63 °, β = 90.89 °, γ = 90.97 °
Pr ×1 at 0.0351 0.3299 0.0051; neighbours 9 O at 2.34–3.25 Å, 2 Sb at 3.19–3.23 Å
Pr ×1 at 0.5042 0.6664 0.4960; neighbours 9 O at 2.35–3.25 Å, 2 Sb at 3.24 Å
Sb ×1 at 0.9940 0.7674 0.2512; neighbours 6 O at 1.92–2.11 Å, 1 Pr at 3.19 Å
Sb ×1 at 0.0045 0.7623 0.7513; neighbours 6 O at 1.97–2.06 Å, 1 Pr at 3.23 Å
Sb ×1 at 0.5158 0.2263 0.7451; neighbours 6 O at 1.89–2.23 Å, 1 Pr at 3.24 Å
Sb ×1 at 0.5126 0.2131 0.2532; neighbours 5 O at 2.00–2.29 Å, 1 Pr at 3.24 Å
O ×1 at 0.0905 0.7751 0.5101; neighbours 2 Sb at 1.98–2.11 Å, 2 Pr at 2.36–3.25 Å
O ×1 at 0.1498 0.0597 0.2085; neighbours 2 Sb at 1.92–2.18 Å, 1 Pr at 2.34 Å
O ×1 at 0.2054 0.0480 0.8033; neighbours 2 Sb at 2.00–2.03 Å, 1 Pr at 2.47 Å
O ×1 at 0.2779 0.5309 0.7827; neighbours 2 Sb at 2.04–2.23 Å, 2 Pr at 2.51–2.72 Å
O ×1 at 0.2769 0.5785 0.2250; neighbours 1 Sb at 1.92 Å, 2 Pr at 2.51–2.58 Å
O ×1 at 0.4325 0.2546 0.5113; neighbours 2 Sb at 1.91–2.11 Å, 1 Pr at 2.41 Å
O ×1 at 0.6163 0.2296 0.9748; neighbours 2 Sb at 1.89–2.29 Å, 2 Pr at 2.36–3.25 Å
O ×1 at 0.6913 0.9240 0.3090; neighbours 2 Sb at 1.96–2.00 Å, 1 Pr at 2.35 Å
O ×1 at 0.7052 0.9423 0.6947; neighbours 2 Sb at 2.00 Å, 1 Pr at 2.46 Å
O ×1 at 0.8001 0.4848 0.2816; neighbours 2 Sb at 1.95–2.21 Å, 2 Pr at 2.59–2.71 Å
O ×1 at 0.7816 0.4779 0.7053; neighbours 2 Sb at 2.06 Å, 2 Pr at 2.50–2.88 Å
O ×1 at 0.9273 0.7291 0.9920; neighbours 2 Sb at 1.97–2.09 Å, 1 Pr at 2.40 Å
Volume 125.1 Å³ per formula unit, formation energy −426 kcal/mol

Cu2Bi3Sb3O14
Space group C2 (No. 5), 44 atoms in the conventional cell
Cell: a = 12.370 Å, b = 7.419 Å, c = 7.376 Å, β = 124.15 °
Cu ×2 at 0.0000 0.5570 0.0000; neighbours 4 O at 1.89–2.20 Å
Cu ×2 at 0.0000 0.9916 0.5000; neighbours 6 O at 2.00–2.23 Å
Bi ×4 at 0.7330 0.7265 0.9621; neighbours 8 O at 2.17–2.89 Å
Bi ×2 at 0.0000 0.5422 0.5000; neighbours 6 O at 2.22–2.54 Å
Sb ×4 at 0.2524 0.7426 0.5022; neighbours 6 O at 1.95–2.01 Å
Sb ×2 at 0.0000 0.9984 0.0000; neighbours 6 O at 1.93–2.02 Å
O ×4 at 0.8819 0.7935 0.8157; neighbours 2 Sb at 2.01 Å, 1 Cu at 2.20 Å, 1 Bi at 2.65 Å
O ×4 at 0.8654 0.1855 0.4039; neighbours 1 Sb at 1.95 Å, 1 Cu at 2.00 Å, 1 Bi at 2.27 Å
O ×4 at 0.1814 0.4922 0.4405; neighbours 2 Sb at 1.97–2.00 Å, 1 Bi at 2.54 Å
O ×4 at 0.5938 0.4976 0.8618; neighbours 1 Sb at 1.93 Å, 2 Bi at 2.23–2.68 Å, 1 Cu at 2.23 Å
O ×4 at 0.8774 0.7850 0.4292; neighbours 1 Sb at 1.96 Å, 1 Cu at 2.01 Å, 2 Bi at 2.22–2.89 Å
O ×4 at 0.8798 0.1934 0.8128; neighbours 2 Sb at 1.95–1.98 Å, 1 Bi at 2.71 Å
O ×4 at 0.1048 0.5376 0.8879; neighbours 1 Cu at 1.89 Å, 3 Bi at 2.17–2.68 Å
Volume 280.1 Å³ per formula unit, formation energy −692 kcal/mol

---

Crystal structures (±0.03 eV/atom)

Al2O3
Space group C2/m (No. 12), 20 atoms in the conventional cell
Cell: a = 11.764 Å, b = 2.901 Å, c = 5.599 Å, β = 104.06 °
Al ×4 at 0.4096 0.5000 0.2043; neighbours 4 O at 1.75–1.79 Å
Al ×4 at 0.1580 0.5000 0.3172; neighbours 6 O at 1.86–1.99 Å
O ×4 at 0.3391 0.5000 0.8911; neighbours 3 Al at 1.75–1.87 Å
O ×4 at 0.0049 0.5000 0.7427; neighbours 3 Al at 1.75–1.86 Å
O ×4 at 0.1734 0.0000 0.5667; neighbours 4 Al at 1.79–1.99 Å
Volume 46.3 Å³ per formula unit, formation energy −3.466 eV/atom

AlPO4
Space group I-4 (No. 82), 12 atoms in the conventional cell
Cell: a = 4.959 Å, c = 7.350 Å
Al ×2 at 0.5000 0.5000 0.5000; neighbours 4 O at 1.73 Å
P ×2 at 0.0000 0.5000 0.2500; neighbours 4 O at 1.52 Å
O ×8 at 0.1039 0.7299 0.1323; neighbours 1 P at 1.52 Å, 1 Al at 1.73 Å
Volume 90.4 Å³ per formula unit, formation energy −3.007 eV/atom

LiSr2InB4O10
Space group P2_1/c (No. 14), 72 atoms in the conventional cell
Cell: a = 12.566 Å, b = 5.232 Å, c = 13.805 Å, β = 117.79 °
Sr ×4 at 0.6691 0.3748 0.8541; neighbours 10 O at 2.46–3.06 Å
Sr ×4 at 0.9738 0.0683 0.6236; neighbours 7 O at 2.49–2.65 Å
Li ×4 at 0.4828 0.1019 0.1021; neighbours 5 O at 1.97–2.22 Å
In ×4 at 0.2521 0.4291 0.3845; neighbours 6 O at 2.11–2.16 Å
B ×4 at 0.3927 0.3599 0.7897; neighbours 3 O at 1.34–1.43 Å
B ×4 at 0.1466 0.1003 0.0533; neighbours 3 O at 1.34–1.43 Å
B ×4 at 0.3754 0.9203 0.4491; neighbours 3 O at 1.36–1.41 Å
B ×4 at 0.8571 0.4371 0.2693; neighbours 3 O at 1.36–1.40 Å
O ×4 at 0.5743 0.5889 0.2875; neighbours 1 B at 1.34 Å, 1 Li at 1.97 Å, 3 Sr at 2.67–3.02 Å
O ×4 at 0.3898 0.5715 0.8540; neighbours 2 B at 1.41–1.43 Å, 1 Li at 2.22 Å, 1 Sr at 3.06 Å
O ×4 at 0.8650 0.2095 0.2259; neighbours 1 B at 1.36 Å, 1 In at 2.13 Å, 2 Sr at 2.57–2.65 Å
O ×4 at 0.1245 0.1589 0.2721; neighbours 1 B at 1.36 Å, 1 In at 2.16 Å, 2 Sr at 2.49–2.58 Å
O ×4 at 0.6124 0.1863 0.0033; neighbours 1 B at 1.36 Å, 1 Li at 2.05 Å, 1 In at 2.16 Å, 1 Sr at 2.66 Å
O ×4 at 0.8486 0.0242 0.0318; neighbours 1 B at 1.37 Å, 1 In at 2.13 Å, 2 Sr at 2.60–3.05 Å
O ×4 at 0.6365 0.6212 0.6905; neighbours 1 B at 1.36 Å, 1 Li at 2.09 Å, 1 In at 2.11 Å, 1 Sr at 2.46 Å
O ×4 at 0.8698 0.6483 0.9408; neighbours 1 B at 1.34 Å, 3 Sr at 2.51–2.65 Å
O ×4 at 0.6513 0.6276 0.0071; neighbours 1 B at 1.36 Å, 1 In at 2.12 Å, 1 Li at 2.18 Å, 1 Sr at 2.59 Å
O ×4 at 0.8434 0.4244 0.3640; neighbours 2 B at 1.40–1.43 Å, 1 Sr at 2.64 Å
Volume 200.8 Å³ per formula unit, formation energy −2.836 eV/atom